## Relaxed crystal structure (calculated, ±1.2 kcal/mol per atom)

### KC2N3
Space group P2_1/c (No. 14), 72 atoms in the conventional cell
Cell: a = 3.666 Å, b = 11.824 Å, c = 24.426 Å, β = 94.74 °
K ×4 at 0.9318 0.1502 0.9849; neighbours 8 N at 2.75–3.50 Å
K ×4 at 0.6117 0.4907 0.2561; neighbours 8 N at 2.80–3.33 Å
K ×4 at 0.8691 0.9104 0.3985; neighbours 7 N at 2.80–3.25 Å
C ×4 at 0.4237 0.9922 0.9024; neighbours 2 N at 1.18–1.30 Å
C ×4 at 0.2207 0.7537 0.7918; neighbours 2 N at 1.17–1.31 Å
C ×4 at 0.7294 0.8279 0.6192; neighbours 3 N at 1.34–1.36 Å
C ×4 at 0.7661 0.6455 0.6493; neighbours 3 N at 1.34 Å
C ×4 at 0.4693 0.1277 0.4689; neighbours 2 N at 1.18–1.30 Å
C ×4 at 0.9629 0.7106 0.2061; neighbours 3 N at 1.34 Å
N ×4 at 0.7187 0.9677 0.1440; neighbours 2 C at 1.30–1.35 Å, 2 K at 2.83–3.33 Å
N ×4 at 0.4297 0.6526 0.9857; neighbours 1 C at 1.18 Å, 4 K at 2.81–3.34 Å
N ×4 at 0.1281 0.3687 0.8323; neighbours 2 C at 1.34 Å, 2 K at 2.95–3.25 Å
N ×4 at 0.9101 0.6777 0.6992; neighbours 2 C at 1.34 Å, 2 K at 2.81–3.03 Å
N ×4 at 0.6702 0.3094 0.1735; neighbours 1 C at 1.17 Å, 3 K at 2.80–2.96 Å
N ×4 at 0.1160 0.8294 0.7548; neighbours 2 C at 1.31–1.36 Å, 2 K at 2.80–2.82 Å
N ×4 at 0.3274 0.2828 0.3927; neighbours 2 C at 1.35 Å, 2 K at 2.89–3.13 Å
N ×4 at 0.3569 0.0923 0.4200; neighbours 2 C at 1.30–1.36 Å, 2 K at 2.82–2.93 Å
N ×4 at 0.5494 0.9481 0.9428; neighbours 1 C at 1.18 Å, 4 K at 2.75–3.50 Å
Volume 87.9 Å³ per formula unit, formation energy -23 kcal/mol

---

## Relaxed crystal structures (±5 kJ/mol per atom)

### K5C3N6
Space group Im-3m (No. 229), 28 atoms in the conventional cell
Cell: a = 7.939 Å
K ×2; neighbours 6 N at 2.74 Å
K ×8; neighbours 6 N at 2.91 Å
C ×6; neighbours 2 N at 1.23 Å
N ×12; neighbours 1 C at 1.23 Å, 5 K at 2.74–2.91 Å
Volume 250.2 Å³ per formula unit, formation energy −486 kJ/mol

### KCN2
Space group I4/mcm (No. 140), 16 atoms in the conventional cell
Cell: a = 6.323 Å, c = 6.723 Å
K ×4; neighbours 8 N at 2.97 Å
C ×4; neighbours 2 N at 1.23 Å
N ×8; neighbours 1 C at 1.23 Å, 4 K at 2.97 Å
Volume 67.2 Å³ per formula unit, formation energy 50 kJ/mol

### KCN
Space group Cc (No. 9), 12 atoms in the conventional cell
Cell: a = 7.343 Å, b = 4.623 Å, c = 8.115 Å, β = 108.44 °
K ×4; neighbours 5 N at 2.82–3.54 Å
C ×4; neighbours 1 N at 1.17 Å
N ×4; neighbours 1 C at 1.17 Å, 5 K at 2.82–3.54 Å
Volume 65.3 Å³ per formula unit, formation energy −116 kJ/mol